## Relaxed crystal structures (computed, ±0.05 eV per atom)

### YbTmHg2
Space group Fm-3m (No. 225), 16 atoms in the conventional cell
Cell: a = 7.309 Å
Yb ×4 at 0.5000 0.5000 0.0000; neighbours 8 Hg at 3.16 Å, 6 Tm at 3.65 Å
Tm ×4 at 0.5000 0.0000 0.0000; neighbours 8 Hg at 3.16 Å, 6 Yb at 3.65 Å
Hg ×8 at 0.7500 0.7500 0.2500; neighbours 4 Tm at 3.16 Å, 4 Yb at 3.16 Å
Volume 97.6 Å³ per formula unit, formation energy -2.55 eV per formula unit
Same arrangement of atoms: Li2ScIn, Li2CaTl, CaYbTl2

---

### RbMgCl3O6
Space group P1 (No. 1), 22 atoms in the conventional cell
Cell: a = 6.099 Å, b = 6.727 Å, c = 12.095 Å, α = 92.04 °, β = 98.96 °, γ = 93.12 °
Rb ×1 at 0.2821 0.2016 0.1854; neighbours 7 O at 2.78–3.76 Å, 6 Cl at 3.38–4.00 Å
Rb ×1 at 0.6938 0.0079 0.7642; neighbours 6 O at 2.79–3.67 Å, 6 Cl at 3.26–3.54 Å
Mg ×1 at 0.6706 0.5247 0.0205; neighbours 3 O at 1.90–2.37 Å, 3 Cl at 2.29–3.01 Å
Mg ×1 at 0.1282 0.0562 0.4978; neighbours 3 O at 1.91–2.49 Å, 3 Cl at 2.26–2.90 Å
Cl ×1 at 0.5329 0.7663 0.2097; neighbours 1 O at 1.68 Å, 1 Mg at 3.01 Å, 2 Rb at 3.38–4.00 Å
Cl ×1 at 0.8026 0.1932 0.3553; neighbours 1 O at 1.70 Å, 1 Mg at 2.65 Å, 2 Rb at 3.51–3.83 Å
Cl ×1 at 0.6313 0.5253 0.7786; neighbours 1 O at 1.69 Å, 1 Mg at 2.90 Å, 2 Rb at 3.26–3.52 Å
Cl ×1 at 0.1489 0.7885 0.6816; neighbours 1 O at 1.69 Å, 1 Mg at 2.90 Å, 2 Rb at 3.48–3.54 Å
Cl ×1 at 0.4396 0.2546 0.5565; neighbours 1 Mg at 2.26 Å, 1 Rb at 3.29 Å
Cl ×1 at 0.7545 0.1979 0.0318; neighbours 1 Mg at 2.29 Å, 3 Rb at 3.40–3.66 Å
O ×1 at 0.9890 0.6623 0.1426; neighbours 1 O at 1.20 Å, 1 Mg at 2.37 Å, 1 Rb at 3.67 Å
O ×1 at 0.0355 0.6176 0.2385; neighbours 1 O at 1.20 Å, 1 Rb at 3.34 Å
O ×1 at 0.1964 0.3952 0.9019; neighbours 1 O at 1.20 Å, 1 Rb at 3.68 Å
O ×1 at 0.1376 0.2941 0.8172; neighbours 1 O at 1.20 Å, 1 Rb at 3.20 Å
O ×1 at 0.3402 0.7670 0.4503; neighbours 1 O at 1.20 Å, 1 Mg at 2.49 Å
O ×1 at 0.1696 0.9303 0.9724; neighbours 1 O at 1.20 Å, 2 Rb at 3.07–3.61 Å
O ×1 at 0.5252 0.7334 0.4936; neighbours 1 O at 1.20 Å, 1 Rb at 3.67 Å
O ×1 at 0.3239 0.8550 0.9396; neighbours 1 O at 1.20 Å, 2 Rb at 3.47–3.76 Å
O ×1 at 0.4629 0.5665 0.1215; neighbours 1 Cl at 1.68 Å, 1 Mg at 1.92 Å, 1 Rb at 2.82 Å
O ×1 at 0.0228 0.0578 0.3386; neighbours 1 Cl at 1.70 Å, 1 Mg at 1.93 Å, 1 Rb at 2.78 Å
O ×1 at 0.7380 0.6657 0.8953; neighbours 1 Cl at 1.69 Å, 1 Mg at 1.90 Å, 1 Rb at 2.84 Å
O ×1 at 0.9742 0.9387 0.6072; neighbours 1 Cl at 1.69 Å, 1 Mg at 1.91 Å, 1 Rb at 2.79 Å
Volume 244.5 Å³ per formula unit, formation energy -9.15 eV per formula unit

---

### LiVSiO4
Space group R-3 (No. 148), 126 atoms in the conventional cell
Cell: a = 13.737 Å, c = 9.282 Å
Li ×18 at 0.8093 0.7922 0.2478; neighbours 4 O at 1.93–2.12 Å
V ×18 at 0.5540 0.6852 0.5792; neighbours 4 O at 1.84–1.95 Å
Si ×18 at 0.8141 0.7928 0.5761; neighbours 4 O at 1.60–1.66 Å
O ×18 at 0.5577 0.7662 0.7397; neighbours 2 V at 1.84 Å, 1 Li at 1.93 Å
O ×18 at 0.6924 0.6827 0.5596; neighbours 1 Si at 1.61 Å, 1 V at 1.93 Å, 1 Li at 1.96 Å
O ×18 at 0.8735 0.8006 0.7275; neighbours 1 Si at 1.60 Å, 1 Li at 1.93 Å, 1 V at 1.95 Å
O ×18 at 0.8937 0.7975 0.4408; neighbours 2 Si at 1.64 Å, 1 Li at 2.12 Å
Volume 84.3 Å³ per formula unit, formation energy -18.92 eV per formula unit
Same arrangement of atoms: LiGaGeO4, LiFeSiO4, LiAlGeO4, LiAlVO4

---

### Li3CoMnO5
Space group Cm (No. 8), 40 atoms in the conventional cell
Cell: a = 12.250 Å, b = 2.834 Å, c = 9.586 Å, β = 100.00 °
Li ×2 at 0.3823 0.5000 0.6724; neighbours 6 O at 1.96–2.42 Å
Li ×2 at 0.1088 0.0000 0.3262; neighbours 6 O at 1.86–2.35 Å
Li ×2 at 0.0079 0.5000 0.4940; neighbours 6 O at 1.96–2.22 Å
Li ×2 at 0.2065 0.5000 0.1183; neighbours 6 O at 2.00–2.26 Å
Li ×2 at 0.2960 0.0000 0.8912; neighbours 6 O at 1.94–2.22 Å
Li ×2 at 0.1986 0.0000 0.5838; neighbours 6 O at 1.94–2.20 Å
Mn ×2 at 0.4984 0.5000 0.0025; neighbours 6 O at 1.88–1.91 Å
Mn ×2 at 0.1048 0.5000 0.7940; neighbours 6 O at 1.75–2.07 Å
Co ×2 at 0.4020 0.0000 0.2031; neighbours 6 O at 1.88–1.96 Å
Co ×2 at 0.2998 0.5000 0.4020; neighbours 6 O at 1.87–1.97 Å
O ×2 at 0.4571 0.0000 0.8705; neighbours 3 Mn at 1.91–2.07 Å, 3 Li at 2.02–2.42 Å
O ×2 at 0.1571 0.5000 0.4471; neighbours 5 Li at 1.86–1.96 Å, 1 Co at 1.87 Å
O ×2 at 0.0524 0.0000 0.6733; neighbours 2 Mn at 1.87 Å, 4 Li at 2.08–2.22 Å
O ×2 at 0.2631 0.0000 0.2603; neighbours 3 Co at 1.88–1.96 Å, 3 Li at 2.00–2.09 Å
O ×2 at 0.3613 0.5000 0.0642; neighbours 1 Mn at 1.88 Å, 2 Co at 1.95 Å, 3 Li at 2.05–2.22 Å
O ×2 at 0.3490 0.0000 0.5303; neighbours 2 Co at 1.90 Å, 4 Li at 1.96–2.04 Å
O ×2 at 0.0432 0.5000 0.1336; neighbours 2 Mn at 1.91 Å, 1 Co at 1.96 Å, 3 Li at 2.03–2.35 Å
O ×2 at 0.4416 0.5000 0.3324; neighbours 3 Co at 1.89–1.97 Å, 3 Li at 2.06–2.15 Å
O ×2 at 0.1385 0.0000 0.9407; neighbours 3 Mn at 1.91–1.99 Å, 3 Li at 2.07–2.26 Å
O ×2 at 0.2408 0.5000 0.7602; neighbours 1 Mn at 1.75 Å, 5 Li at 1.94–2.20 Å
Volume 81.9 Å³ per formula unit, formation energy -19.47 eV per formula unit

---

### NSe2Br3
Space group Pca2_1 (No. 29), 48 atoms in the conventional cell
Cell: a = 13.347 Å, b = 8.376 Å, c = 11.739 Å
Se ×4 at 0.6300 0.6608 0.5877; neighbours 1 N at 1.75 Å, 2 Br at 2.44–2.68 Å
Se ×4 at 0.1042 0.4931 0.3565; neighbours 1 N at 1.74 Å, 2 Br at 2.35–2.83 Å
Se ×4 at 0.3675 0.0181 0.5257; neighbours 1 N at 1.74 Å, 2 Br at 2.36–2.83 Å
Se ×4 at 0.4562 0.8343 0.1491; neighbours 1 N at 1.75 Å, 2 Br at 2.43–2.69 Å
Br ×4 at 0.5839 0.2307 0.3282; neighbours 1 Se at 2.35 Å
Br ×4 at 0.6340 0.8367 0.3971; neighbours 2 Se at 2.68–2.83 Å
Br ×4 at 0.6441 0.4998 0.7602; neighbours 1 Se at 2.44 Å
Br ×4 at 0.8898 0.6536 0.5769; neighbours 2 Se at 2.69–2.83 Å
Br ×4 at 0.1765 0.9985 0.7296; neighbours 1 Se at 2.43 Å
Br ×4 at 0.8454 0.2594 0.5035; neighbours 1 Se at 2.36 Å
N ×4 at 0.8859 0.4900 0.0040; neighbours 2 Se at 1.74 Å
N ×4 at 0.0194 0.9972 0.0979; neighbours 2 Se at 1.74 Å
Volume 164.0 Å³ per formula unit, formation energy 1.40 eV per formula unit

---

### TlPdF3
Space group Pm-3m (No. 221), 5 atoms in the conventional cell
Cell: a = 4.286 Å
Tl ×1 at 0.0000 0.0000 0.0000
Pd ×1 at 0.5000 0.5000 0.5000; neighbours 6 F at 2.14 Å
F ×3 at 0.0000 0.5000 0.5000; neighbours 2 Pd at 2.14 Å
Volume 78.7 Å³ per formula unit, formation energy -7.39 eV per formula unit
Same arrangement of atoms: HgNpO3, AgMgF3

---

### Na4Al2SiP2O12
Space group Cc (No. 9), 252 atoms in the conventional cell
Cell: a = 14.926 Å, b = 8.613 Å, c = 20.944 Å, β = 90.01 °
Na: neighbours 6 to 8 O at 2.29–3.00 Å
Al: neighbours 6 O at 1.79–2.05 Å
Si: neighbours 4 O at 1.61–1.63 Å
P: neighbours 4 O at 1.52 Å
O: neighbours 0 to 1 P at 1.52 Å, 1 Al at 1.79–2.05 Å, 2 to 3 Na at 2.29–3.00 Å, 0 to 1 Si at 1.61–1.63 Å
Volume 224.4 Å³ per formula unit, formation energy -59.94 eV per formula unit

---

### Cs3ZnCl5
Space group I4/mcm (No. 140), 36 atoms in the conventional cell
Cell: a = 9.062 Å, c = 14.400 Å
Cs ×8 at 0.6616 0.1616 0.0000; neighbours 8 Cl at 3.38–3.57 Å
Cs ×4 at 0.0000 0.0000 0.2500; neighbours 10 Cl at 3.60–3.74 Å
Zn ×4 at 0.0000 0.5000 0.2500; neighbours 4 Cl at 2.26 Å
Cl ×16 at 0.8575 0.6425 0.3428; neighbours 1 Zn at 2.26 Å, 5 Cs at 3.38–3.74 Å
Cl ×4 at 0.5000 0.5000 0.5000; neighbours 6 Cs at 3.40–3.60 Å
Volume 295.6 Å³ per formula unit, formation energy -18.92 eV per formula unit
Same arrangement of atoms: Ba3CoO5, Cs3FeBr5, Cs3CdH5, Rb3CoCl5